## Mixtures of solids and their lowest-energy products at 0 K (calculated)

ZrF4 + IrF4: no products of lower energy found
11 LuCl3 + 15 Ho -> 11 Lu + 3 Ho5Cl11   −7.24 ± 0.8 eV
K2O + Re2O7 -> 2 KReO4   −6.25 ± 0.2 eV
Cs2Se + La -> 2 Cs + LaSe   −0.55 ± 0.15 eV